# Relaxed crystal structure (computed, machine-learned potential, ±0.07 eV/atom)

PuRh2Cd
Space group Fm-3m (No. 225), 16 atoms in the conventional cell
Cell: a = 6.570 Å
Pu ×4; neighbours 8 Rh at 2.84 Å, 6 Cd at 3.28 Å, 12 Pu at 4.65 Å
Cd ×4; neighbours 8 Rh at 2.84 Å, 6 Pu at 3.28 Å
Rh ×8; neighbours 4 Pu at 2.84 Å, 4 Cd at 2.84 Å, 6 Rh at 3.28 Å
Volume 70.9 Å³ per formula unit, formation energy -0.482 eV/atom
Same arrangement of atoms: TaFe2Ge, PrAg2Tl

* * *

# Relaxed crystal structures (±1.2 kcal/mol per atom)

### Rb2Cd3Te4
Space group C2/c (No. 15), 72 atoms in the conventional cell
Cell: a = 14.380 Å, b = 15.269 Å, c = 12.818 Å, β = 116.20 °
Rb ×4 at 0.5000 0.5000 0.0000; neighbours 8 Te at 3.66–3.98 Å, 4 Cd at 4.35–4.46 Å, 4 Rb at 4.43–4.61 Å
Rb ×8 at 0.7530 0.9976 0.6371; neighbours 8 Te at 3.66–4.04 Å, 4 Cd at 4.20–4.39 Å, 4 Rb at 4.43–4.68 Å
Rb ×4 at 0.5000 0.9990 0.7500; neighbours 8 Te at 3.73–3.93 Å, 6 Cd at 4.42–4.45 Å, 4 Rb at 4.47–4.68 Å
Cd ×8 at 0.6483 0.7600 0.1987; neighbours 4 Te at 2.77–2.97 Å, 3 Cd at 3.47–3.52 Å, 3 Rb at 4.20–4.45 Å
Cd ×8 at 0.3867 0.7388 0.5896; neighbours 4 Te at 2.73–2.97 Å, 2 Cd at 3.52–3.59 Å, 3 Rb at 4.32–4.44 Å
Cd ×8 at 0.6195 0.7602 0.4573; neighbours 4 Te at 2.76–2.93 Å, 3 Cd at 3.43–3.52 Å, 3 Rb at 4.27–4.46 Å
Te ×8 at 0.4826 0.8639 0.4999; neighbours 3 Cd at 2.76–2.88 Å, 4 Rb at 3.71–4.04 Å
Te ×4 at 0.5000 0.3454 0.7500; neighbours 4 Cd at 2.93–2.97 Å, 4 Rb at 3.95–3.98 Å
Te ×4 at 0.5000 0.6155 0.7500; neighbours 2 Cd at 2.73 Å, 4 Rb at 3.66 Å
Te ×8 at 0.2508 0.1411 0.1228; neighbours 3 Cd at 2.77–2.97 Å, 4 Rb at 3.76–3.97 Å
Te ×8 at 0.7508 0.8680 0.3920; neighbours 3 Cd at 2.79–2.89 Å, 4 Rb at 3.70–3.87 Å
Volume 315.7 Å³ per formula unit, formation energy -169 kcal/mol

### Rb5Cd2Tl11
Space group Amm2 (No. 38), 36 atoms in the conventional cell
Cell: a = 5.536 Å, b = 17.321 Å, c = 12.710 Å
Rb ×4 at 0.0000 0.3084 0.0854; neighbours 10 Tl at 3.64–4.33 Å, 5 Rb at 4.27–4.56 Å
Rb ×4 at 0.5000 0.3111 0.8004; neighbours 8 Tl at 3.62–3.90 Å, 6 Rb at 4.39–4.56 Å
Rb ×2 at 0.0000 0.5000 0.8740; neighbours 7 Tl at 3.63–4.27 Å, 6 Rb at 4.27–4.39 Å
Tl ×4 at 0.5000 0.3955 0.2575; neighbours 7 Tl at 3.08–3.62 Å, 2 Cd at 3.24 Å, 3 Rb at 3.62–3.84 Å
Tl ×4 at 0.5000 0.1609 0.0107; neighbours 2 Cd at 3.24 Å, 6 Tl at 3.29–3.45 Å, 4 Rb at 3.71–3.88 Å
Tl ×2 at 0.0000 0.5000 0.2096; neighbours 2 Cd at 3.22 Å, 8 Tl at 3.35–3.49 Å, 3 Rb at 3.68–4.27 Å
Tl ×4 at 0.0000 0.1642 0.8692; neighbours 6 Tl at 3.28–3.49 Å, 2 Cd at 3.28 Å, 4 Rb at 3.64–3.86 Å
Tl ×2 at 0.5000 0.5000 0.0613; neighbours 4 Tl at 3.08–3.35 Å, 6 Rb at 3.65–4.33 Å
Tl ×4 at 0.0000 0.4010 0.6228; neighbours 2 Cd at 3.21 Å, 6 Tl at 3.29–3.43 Å, 4 Rb at 3.63–3.90 Å
Tl ×2 at 0.5000 0.5000 0.6708; neighbours 2 Cd at 3.26 Å, 6 Tl at 3.31–3.45 Å, 4 Rb at 3.66–3.79 Å
Cd ×4 at 0.7502 0.5000 0.4387; neighbours 2 Cd at 2.77 Å, 10 Tl at 3.21–3.28 Å
Volume 609.4 Å³ per formula unit, formation energy -55 kcal/mol

### Rh2CdSb
Space group I4/mmm (No. 139), 8 atoms in the conventional cell
Cell: a = 4.327 Å, c = 6.917 Å
Cd ×2 at 0.5000 0.5000 0.5000; neighbours 8 Rh at 2.77 Å, 6 Sb at 3.06–3.46 Å
Sb ×2 at 0.5000 0.5000 0.0000; neighbours 8 Rh at 2.77 Å, 6 Cd at 3.06–3.46 Å
Rh ×4 at 0.0000 0.5000 0.7500; neighbours 4 Cd at 2.77 Å, 4 Sb at 2.77 Å, 6 Rh at 3.06–3.46 Å
Volume 64.8 Å³ per formula unit, formation energy -29 kcal/mol
Same arrangement of atoms: BeVRh2, Hf2RuIr, ScHfIr2, VCo2Zn